Crystal structure (computed, machine-learned potential, ±0.05 eV per atom)

### ScNi2Zn
Space group Fm-3m (No. 225), 16 atoms in the conventional cell
Cell: a = 6.019 Å
Sc ×4 at 0.0000 0.0000 0.0000; neighbours 8 Ni at 2.61 Å, 6 Zn at 3.01 Å
Zn ×4 at 0.0000 0.0000 0.5000; neighbours 8 Ni at 2.61 Å, 6 Sc at 3.01 Å
Ni ×8 at 0.7500 0.7500 0.7500; neighbours 4 Zn at 2.61 Å, 4 Sc at 2.61 Å, 6 Ni at 3.01 Å
Volume 54.5 Å³ per formula unit, formation energy -1.75 eV per formula unit
Same arrangement of atoms: HfPt2Al, ScRh2Ge, Zr2ReCo, VTc2Ge


Crystal structures (±1.2 kcal/mol per atom)

Li5V3P8O29
Space group P1 (No. 1), 90 atoms in the conventional cell
Cell: a = 9.591 Å, b = 9.623 Å, c = 14.059 Å, α = 87.75 °, β = 87.75 °, γ = 60.18 °
Li: neighbours 3 to 4 O at 1.79–2.41 Å
V: neighbours 6 O at 1.72–2.04 Å
P: neighbours 4 O at 1.46–1.65 Å
O: neighbours 1 to 2 P at 1.46–1.65 Å, 0 to 2 Li at 1.79–2.41 Å, 0 to 1 V at 1.72–2.04 Å
Volume 562.4 Å³ per formula unit, formation energy -2568 kcal/mol

---

SmWO5
Space group P2_1/c (No. 14), 28 atoms in the conventional cell
Cell: a = 5.219 Å, b = 12.744 Å, c = 7.008 Å, β = 115.46 °
Sm ×4 at 0.3622 0.5535 0.2103
W ×4 at 0.1218 0.8586 0.1457
O ×4 at 0.4777 0.9002 0.4304
O ×4 at 0.9809 0.4370 0.1695
O ×4 at 0.3401 0.9231 0.0377
O ×4 at 0.1862 0.7233 0.1908
O ×4 at 0.2087 0.1363 0.0787
Volume 105.2 Å³ per formula unit, formation energy -411 kcal/mol

---

Al2FeO4
Space group Imma (No. 74), 28 atoms in the conventional cell
Cell: a = 5.615 Å, b = 5.783 Å, c = 8.172 Å
Al ×4 at 0.5000 0.7500 0.1352
Al ×4 at 0.5000 0.0000 0.5000
Fe ×4 at 0.7500 0.2500 0.2500
O ×8 at 0.5000 0.9924 0.2685
O ×8 at 0.2355 0.7500 0.0067
Volume 66.3 Å³ per formula unit, formation energy -459 kcal/mol

---

Ca2NdRuO6
Space group Pc (No. 7), 20 atoms in the conventional cell
Cell: a = 5.520 Å, b = 5.829 Å, c = 9.693 Å, β = 124.69 °
Ca ×2 at 0.0011 0.7433 0.5005
Ca ×2 at 0.7368 0.6898 0.7535
Nd ×2 at 0.2645 0.8139 0.2463
Ru ×2 at 0.5001 0.2503 0.4994
O ×2 at 0.5972 0.5324 0.4300
O ×2 at 0.3941 0.9712 0.5676
O ×2 at 0.8478 0.3024 0.7286
O ×2 at 0.1577 0.1976 0.2713
O ×2 at 0.7351 0.0689 0.4486
O ×2 at 0.2654 0.4245 0.5543
Volume 128.2 Å³ per formula unit, formation energy -617 kcal/mol

---

Hf27P16
Space group Immm (No. 71), 86 atoms in the conventional cell
Cell: a = 3.511 Å, b = 18.536 Å, c = 23.009 Å
Hf ×8 at 0.5000 0.0941 0.4199
Hf ×4 at 0.0000 0.5000 0.2151
Hf ×4 at 0.0000 0.5000 0.3519
Hf ×4 at 0.0000 0.5837 0.5000
Hf ×2 at 0.0000 0.0000 0.5000
Hf ×8 at 0.0000 0.3126 0.7149
Hf ×8 at 0.0000 0.2455 0.5707
Hf ×8 at 0.5000 0.6335 0.1830
Hf ×8 at 0.5000 0.6316 0.3913
P ×4 at 0.0000 0.1384 0.5000
P ×4 at 0.5000 0.6913 0.5000
P ×4 at 0.5000 0.5000 0.5610
P ×4 at 0.5000 0.5000 0.8756
P ×8 at 0.5000 0.7691 0.3442
P ×8 at 0.5000 0.5764 0.2854
Volume 748.6 Å³ per formula unit, formation energy -1197 kcal/mol

---

MoWTe4
Space group P-3m1 (No. 164), 12 atoms in the conventional cell
Cell: a = 3.510 Å, c = 37.675 Å
Te ×2 at 0.3333 0.6667 0.9548
Te ×2 at 0.3333 0.6667 0.3271
Te ×2 at 0.6667 0.3333 0.7688
Te ×2 at 0.6667 0.3333 0.1413
Mo ×2 at 0.3333 0.6667 0.7208
W ×2 at 0.3333 0.6667 0.0932
Volume 201.0 Å³ per formula unit, formation energy -30 kcal/mol

---

C2S3I
Space group C2/c (No. 15), 96 atoms in the conventional cell
Cell: a = 15.157 Å, b = 9.798 Å, c = 16.257 Å, β = 117.37 °
C ×8 at 0.1351 0.9488 0.7508
C ×8 at 0.1278 0.7691 0.8476
C ×8 at 0.1448 0.8278 0.6144
C ×8 at 0.1335 0.8108 0.7670
S ×8 at 0.1375 0.7007 0.6851
S ×8 at 0.6248 0.1036 0.8747
S ×8 at 0.1413 0.9951 0.6512
S ×8 at 0.3682 0.5588 0.6689
S ×8 at 0.1523 0.7935 0.5193
S ×8 at 0.1247 0.9031 0.9147
I ×8 at 0.6080 0.8646 0.5293
I ×8 at 0.4170 0.8273 0.8072
Volume 134.0 Å³ per formula unit, formation energy 28 kcal/mol

---

NdAlGe
Space group I4_1md (No. 109), 12 atoms in the conventional cell
Cell: a = 4.223 Å, c = 14.608 Å
Nd ×4 at 0.5000 0.5000 0.0820
Al ×4 at 0.0000 0.0000 0.1655
Ge ×4 at 0.5000 0.5000 0.4995
Volume 65.1 Å³ per formula unit, formation energy -54 kcal/mol
Same arrangement of atoms: LaNiSi, PrAgSi, SmAlGe, PrIrP